Crystal structures (computed, from a machine-learned potential, ±1.5 kcal/mol per atom)

### TlS
Space group R-3m (No. 166), 12 atoms in the conventional cell
Cell: a = 3.927 Å, c = 21.723 Å
Tl ×3 at 0.3333 0.6667 0.6667; neighbours 6 S at 2.71 Å
Tl ×3 at 0.6667 0.3333 0.8333; neighbours 6 S at 3.12 Å
S ×6 at 0.0000 0.0000 0.7348; neighbours 6 Tl at 2.71–3.12 Å
Volume 48.4 Å³ per formula unit, formation energy −11 kcal/mol

---

### Cr4OF11
Space group P-1 (No. 2), 32 atoms in the conventional cell
Cell: a = 4.893 Å, b = 5.218 Å, c = 16.274 Å, α = 88.47 °, β = 81.97 °, γ = 62.21 °
Cr ×2 at 0.0034 0.2637 0.7571; neighbours 1 O at 1.69 Å, 5 F at 1.89–1.97 Å
Cr ×2 at 0.2478 0.1200 0.3733; neighbours 6 F at 1.88–1.91 Å
Cr ×2 at 0.2441 0.6202 0.8728; neighbours 5 F at 1.90–1.92 Å, 1 O at 1.90 Å
Cr ×1 at 0.5000 0.0000 0.0000; neighbours 6 F at 1.90 Å
Cr ×1 at 0.5000 0.5000 0.5000; neighbours 6 F at 1.90 Å
O ×2 at 0.0527 0.3978 0.8439; neighbours 2 Cr at 1.69–1.90 Å
F ×2 at 0.9384 0.0995 0.6586; neighbours 2 Cr at 1.88–1.97 Å
F ×2 at 0.9954 0.9381 0.8113; neighbours 2 Cr at 1.90 Å
F ×2 at 0.0036 0.5662 0.6901; neighbours 2 Cr at 1.89 Å
F ×2 at 0.0620 0.2188 0.0316; neighbours 2 Cr at 1.90 Å
F ×2 at 0.9375 0.2795 0.4678; neighbours 2 Cr at 1.90 Å
F ×2 at 0.4348 0.0336 0.7209; neighbours 2 Cr at 1.89–1.91 Å
F ×2 at 0.4991 0.3107 0.9362; neighbours 2 Cr at 1.90 Å
F ×2 at 0.5613 0.4667 0.7785; neighbours 2 Cr at 1.90 Å
F ×2 at 0.5609 0.1599 0.0949; neighbours 2 Cr at 1.90–1.92 Å
F ×2 at 0.4347 0.3424 0.4055; neighbours 2 Cr at 1.90 Å
F ×2 at 0.5000 0.1889 0.5632; neighbours 2 Cr at 1.90 Å
Volume 181.8 Å³ per formula unit, formation energy −1039 kcal/mol

---

### ThFe4Co
Space group P-6m2 (No. 187), 6 atoms in the conventional cell
Cell: a = 5.094 Å, c = 4.023 Å
Th ×1 at 0.6667 0.3333 0.5000; neighbours 15 Fe at 2.94–3.25 Å, 3 Co at 2.94 Å, 8 Th at 4.02–5.09 Å
Fe ×1 at 0.3333 0.6667 0.5000; neighbours 6 Fe at 2.49 Å, 3 Co at 2.94 Å, 3 Th at 2.94 Å
Fe ×3 at 0.1667 0.3333 0.0000; neighbours 2 Co at 2.49 Å, 6 Fe at 2.49–2.55 Å, 4 Th at 3.25 Å
Co ×1 at 0.0000 0.0000 0.5000; neighbours 9 Fe at 2.49–2.94 Å, 3 Th at 2.94 Å
Volume 90.4 Å³ per formula unit, formation energy −9 kcal/mol
Same arrangement of atoms: PrMnNi4